## Solid-state reactions, energies at 0 K (computed, from a machine-learned potential)

Sr3N2 + 2 AlI3 → 3 SrI2 + 2 AlN   -344 ± 10 kcal/mol
3 Li2O + 2 YN → 2 Li3N + Y2O3   69 ± 10 kcal/mol
2 CaSe + ZrI4 → 2 CaI2 + ZrSe2   -29 ± 6 kcal/mol
Cs2Se + ZnCl2 → 2 CsCl + ZnSe   -65 ± 4 kcal/mol

---

Li2Se + Cs2S -> Li2S + Cs2Se
Formation energies (eV): Li2Se -4.36; Cs2S -3.74; Li2S -4.63; Cs2Se -3.88.
ΔE = 1×(-4.63) + 1×(-3.88) − 1×(-4.36) − 1×(-3.74) = -0.41 ± 0.18 eV

3 MgO + 2 GdCl3 -> 3 MgCl2 + Gd2O3
Formation energies (eV): MgO -6.257; GdCl3 -10.527; MgCl2 -6.670; Gd2O3 -19.061.
ΔE = 3×(-6.670) + 1×(-19.061) − 3×(-6.257) − 2×(-10.527) ≈ 0.75 ± 0.2 eV

3 ZnI2 + La2Te3 -> 3 ZnTe + 2 LaI3
Formation energies (eV): ZnI2 -2.25; La2Te3 -9.14; ZnTe -1.21; LaI3 -6.98.
ΔE = 3×(-1.21) + 2×(-6.98) − 3×(-2.25) − 1×(-9.14) = -1.70 ± 0.4 eV

3 CaCl2 + 2 LaI3 -> 3 CaI2 + 2 LaCl3
Formation energies (eV): CaCl2 -8.3003; LaI3 -6.9782; CaI2 -5.5686; LaCl3 -11.1479.
ΔE = 3×(-5.5686) + 2×(-11.1479) − 3×(-8.3003) − 2×(-6.9782) ≈ -0.14 ± 0.12 eV

Ca3N2 + 2 GaBr3 -> 3 CaBr2 + 2 GaN
Formation energies (eV): Ca3N2 -4.216; GaBr3 -3.870; CaBr2 -6.963; GaN -1.367.
ΔE = 3×(-6.963) + 2×(-1.367) − 1×(-4.216) − 2×(-3.870) ≈ -11.67 ± 0.4 eV

2 ZnO + ZrI4 -> 2 ZnI2 + ZrO2
Formation energies (eV): ZnO -3.652; ZrI4 -5.165; ZnI2 -2.251; ZrO2 -11.399.
ΔE = 2×(-2.251) + 1×(-11.399) − 2×(-3.652) − 1×(-5.165) ≈ -3.43 ± 0.15 eV

GaF3 + ScI3 -> GaI3 + ScF3
Formation energies (eV): GaF3 -11.76; ScI3 -5.20; GaI3 -2.33; ScF3 -17.13.
ΔE = 1×(-2.33) + 1×(-17.13) − 1×(-11.76) − 1×(-5.20) = -2.50 ± 0.06 eV

2 K2S + HfSe2 -> 2 K2Se + HfS2
Formation energies (eV): K2S -3.76; HfSe2 -4.61; K2Se -3.84; HfS2 -5.34.
ΔE = 2×(-3.84) + 1×(-5.34) − 2×(-3.76) − 1×(-4.61) = -0.89 ± 0.3 eV

---

Be3N2 + Nd2O3 -> 3 BeO + 2 NdN   -34 ± 30 kJ/mol
2 CaSe + HfF4 -> 2 CaF2 + HfSe2   -76 ± 30 kJ/mol

---

2 Na3N + Ga2Te3 = 3 Na2Te + 2 GaN
Formation energies (eV): Na3N 0.818; Ga2Te3 -2.044; Na2Te -3.332; GaN -1.367.
ΔE = 3×(-3.332) + 2×(-1.367) − 2×(0.818) − 1×(-2.044) ≈ -12.32 ± 0.4 eV

2 Rb2Se + ZrF4 = 4 RbF + ZrSe2
Formation energies (eV): Rb2Se -3.748; ZrF4 -19.887; RbF -5.779; ZrSe2 -4.563.
ΔE = 4×(-5.779) + 1×(-4.563) − 2×(-3.748) − 1×(-19.887) ≈ -0.30 ± 0.3 eV

---

3 Ag2O + 2 GaBr3 → 6 AgBr + Ga2O3
Formation energies (kcal/mol): Ag2O -8.3; GaBr3 -89.2; AgBr -22.4; Ga2O3 -262.6.
ΔE = 6×(-22.4) + 1×(-262.6) − 3×(-8.3) − 2×(-89.2) ≈ -194 ± 7 kcal/mol

3 BaTe + 2 GaBr3 → 3 BaBr2 + Ga2Te3
Formation energies (kcal/mol): BaTe -96.9; GaBr3 -89.2; BaBr2 -178.6; Ga2Te3 -47.1.
ΔE = 3×(-178.6) + 1×(-47.1) − 3×(-96.9) − 2×(-89.2) ≈ -114 ± 10 kcal/mol

4 NdBr3 + 3 HfS2 → 2 Nd2S3 + 3 HfBr4
Formation energies (kcal/mol): NdBr3 -201.17; HfS2 -123.11; Nd2S3 -279.20; HfBr4 -169.38.
ΔE = 2×(-279.20) + 3×(-169.38) − 4×(-201.17) − 3×(-123.11) ≈ 107 ± 13 kcal/mol

---

3 BeBr2 + Nd2O3 → 3 BeO + 2 NdBr3
Formation energies (eV): BeBr2 -3.67; Nd2O3 -18.72; BeO -6.33; NdBr3 -8.72.
ΔE = 3×(-6.33) + 2×(-8.72) − 3×(-3.67) − 1×(-18.72) = -6.70 ± 0.2 eV

2 Zn3N2 + 3 ZrS2 → 6 ZnS + Zr3N4
Formation energies (eV): Zn3N2 -0.239; ZrS2 -5.228; ZnS -2.093; Zr3N4 -11.784.
ΔE = 6×(-2.093) + 1×(-11.784) − 2×(-0.239) − 3×(-5.228) ≈ -8.18 ± 0.6 eV